## Crystal structure (calculated, from a machine-learned potential, ±3 kJ/mol per atom)

### Na2MgHf3Si2S4O24
Space group P1 (No. 1), 108 atoms in the conventional cell
Cell: a = 8.761 Å, b = 8.770 Å, c = 22.754 Å, α = 89.81 °, β = 89.96 °, γ = 60.09 °
Na: neighbours 4 to 6 O at 2.18–2.98 Å
Hf: neighbours 6 O at 1.86–2.28 Å
Mg: neighbours 6 O at 1.91–2.27 Å
Si: neighbours 4 O at 1.57–1.66 Å
S: neighbours 4 O at 1.43–1.51 Å
O: neighbours 0 to 1 S at 1.43–1.51 Å, 0 to 1 Hf at 1.86–2.28 Å, 0 to 1 Si at 1.57–1.66 Å, 0 to 1 Na at 2.18–2.98 Å, 0 to 1 Mg at 1.91–2.27 Å
Volume 505.2 Å³ per formula unit, formation energy -8914 kJ/mol


## Crystal structure (±0.03 eV/atom)

Na7Al2Ti2Si3P3O24
Space group P1 (No. 1), 123 atoms in the conventional cell
Cell: a = 8.676 Å, b = 8.693 Å, c = 21.230 Å, α = 90.27 °, β = 90.02 °, γ = 119.85 °
Na: neighbours 6 to 8 O at 2.30–3.02 Å
Ti: neighbours 6 O at 1.84–2.11 Å
Al: neighbours 6 O at 1.80–2.11 Å
Si: neighbours 4 O at 1.59–1.66 Å
P: neighbours 4 O at 1.52–1.55 Å
O: neighbours 0 to 1 P at 1.52–1.55 Å, 0 to 1 Ti at 1.84–2.11 Å, 1 to 3 Na at 2.30–3.02 Å, 0 to 1 Si at 1.59–1.66 Å, 0 to 1 Al at 1.80–2.11 Å
Volume 462.9 Å³ per formula unit, formation energy -2.876 eV/atom